Relaxed crystal structure (computed, machine-learned potential, ±5 kJ/mol per atom)

### Y3Ru4Ga15
Space group Pnma (No. 62), 88 atoms in the conventional cell
Cell: a = 8.684 Å, b = 9.534 Å, c = 17.640 Å
Y ×4 at 0.8742 0.2500 0.6675; neighbours 13 Ga at 2.94–3.69 Å, 4 Ru at 3.29–3.32 Å, 1 Y at 4.08 Å
Y ×4 at 0.8754 0.2500 0.2483; neighbours 12 Ga at 2.98–3.12 Å, 4 Ru at 3.41–3.49 Å, 4 Y at 4.34–4.52 Å
Y ×4 at 0.6268 0.2500 0.0275; neighbours 11 Ga at 2.98–3.05 Å, 6 Ru at 3.37–3.56 Å, 3 Y at 4.08–4.52 Å
Ga ×8 at 0.6277 0.0623 0.7531; neighbours 2 Ru at 2.49–2.53 Å, 6 Ga at 2.55–2.95 Å, 3 Y at 2.98–3.17 Å
Ga ×4 at 0.5053 0.2500 0.6694; neighbours 4 Ga at 2.50–2.55 Å, 2 Ru at 2.76 Å, 2 Y at 3.09–3.20 Å
Ga ×4 at 0.6325 0.2500 0.5421; neighbours 7 Ga at 2.50–2.86 Å, 2 Ru at 2.64 Å, 1 Y at 3.05 Å
Ga ×8 at 0.8744 0.5719 0.8312; neighbours 2 Ru at 2.54–2.58 Å, 6 Ga at 2.68–2.95 Å, 2 Y at 3.09–3.12 Å
Ga ×4 at 0.7192 0.2500 0.8620; neighbours 5 Ga at 2.55–2.92 Å, 2 Ru at 2.56 Å, 3 Y at 3.03–3.69 Å
Ga ×8 at 0.6244 0.0851 0.1726; neighbours 2 Ru at 2.52 Å, 4 Ga at 2.80–2.94 Å, 4 Y at 3.00–3.20 Å
Ga ×8 at 0.8773 0.0601 0.9656; neighbours 3 Ru at 2.65–2.67 Å, 6 Ga at 2.68–2.92 Å, 1 Y at 3.03 Å
Ga ×4 at 0.9540 0.2500 0.0785; neighbours 2 Ru at 2.62 Å, 6 Ga at 2.63–3.02 Å, 2 Y at 2.98–3.07 Å
Ga ×4 at 0.8015 0.2500 0.4168; neighbours 2 Ru at 2.56 Å, 6 Ga at 2.65–3.02 Å, 2 Y at 2.99–3.04 Å
Ga ×8 at 0.8742 0.0703 0.5321; neighbours 3 Ru at 2.59–2.63 Å, 5 Ga at 2.72–2.89 Å, 3 Y at 2.94–3.05 Å
Ru ×8 at 0.6169 0.0039 0.8908; neighbours 8 Ga at 2.49–2.67 Å, 4 Y at 3.32–3.52 Å
Ru ×8 at 0.6301 0.0057 0.6129; neighbours 9 Ga at 2.53–2.76 Å, 3 Y at 3.29–3.56 Å
Volume 365.1 Å³ per formula unit, formation energy -1250 kJ/mol

Relaxed crystal structure (±0.03 eV per atom)

ZnCu3P3O13
Space group P2_1/m (No. 11), 40 atoms in the conventional cell
Cell: a = 7.565 Å, b = 5.999 Å, c = 9.883 Å, β = 106.16 °
Zn ×2 at 0.7452 0.7500 0.3261; neighbours 6 O at 1.94–2.19 Å
Cu ×2 at 0.2240 0.2500 0.2259; neighbours 5 O at 1.83–2.30 Å
Cu ×2 at 0.7558 0.2500 0.1237; neighbours 5 O at 1.80–2.37 Å
Cu ×2 at 0.5000 0.5000 0.5000; neighbours 6 O at 1.85–2.33 Å
P ×2 at 0.2698 0.2500 0.9726; neighbours 4 O at 1.49–1.57 Å
P ×2 at 0.7119 0.2500 0.7956; neighbours 4 O at 1.53 Å
P ×2 at 0.1677 0.7500 0.5562; neighbours 4 O at 1.48–1.55 Å
O ×2 at 0.1048 0.7500 0.6924; neighbours 1 P at 1.55 Å, 1 Cu at 1.83 Å
O ×4 at 0.7489 0.5581 0.1382; neighbours 1 P at 1.57 Å, 1 Cu at 1.86 Å, 1 Zn at 2.19 Å
O ×2 at 0.6615 0.2500 0.9349; neighbours 1 P at 1.53 Å, 1 Cu at 1.80 Å
O ×4 at 0.2927 0.5432 0.5627; neighbours 1 P at 1.55 Å, 1 Cu at 1.86 Å, 1 Zn at 2.14 Å
O ×2 at 0.8987 0.7500 0.9644; neighbours 1 P at 1.57 Å, 1 Cu at 1.85 Å
O ×2 at 0.6195 0.7500 0.5921; neighbours 3 Cu at 1.85 Å
O ×2 at 0.4353 0.2500 0.0970; neighbours 1 P at 1.49 Å, 2 Cu at 2.30–2.37 Å
O ×4 at 0.8247 0.0493 0.7713; neighbours 1 P at 1.53 Å, 1 Cu at 1.83 Å
O ×2 at 0.0033 0.7500 0.4328; neighbours 1 P at 1.48 Å, 1 Zn at 1.94 Å
O ×2 at 0.4742 0.7500 0.3156; neighbours 1 P at 1.53 Å, 1 Zn at 2.02 Å, 2 Cu at 2.33 Å
Volume 215.4 Å³ per formula unit, formation energy -32.64 eV per formula unit